Reaction energies between solids at 0 K (calculated, from a machine-learned potential)

3 Na2O + Ga2S3 = 3 Na2S + Ga2O3
Formation energies (kJ/mol): Na2O -413.97; Ga2S3 -418.42; Na2S -371.68; Ga2O3 -1098.82.
ΔE = 3×(-371.68) + 1×(-1098.82) − 3×(-413.97) − 1×(-418.42) ≈ -554 ± 30 kJ/mol

6 LiI + Y2Se3 = 3 Li2Se + 2 YI3
Formation energies (kJ/mol): LiI -272; Y2Se3 -1060; Li2Se -421; YI3 -631.
ΔE = 3×(-421) + 2×(-631) − 6×(-272) − 1×(-1060) = 167 ± 50 kJ/mol

3 Cs2Se + 2 ScBr3 = 6 CsBr + Sc2Se3
Formation energies (kJ/mol): Cs2Se -373.9; ScBr3 -711.1; CsBr -400.1; Sc2Se3 -950.3.
ΔE = 6×(-400.1) + 1×(-950.3) − 3×(-373.9) − 2×(-711.1) ≈ -807 ± 50 kJ/mol

Li2S + CdCl2 = 2 LiCl + CdS
Formation energies (kJ/mol): Li2S -447.1; CdCl2 -394.3; LiCl -410.0; CdS -154.5.
ΔE = 2×(-410.0) + 1×(-154.5) − 1×(-447.1) − 1×(-394.3) ≈ -133 ± 13 kJ/mol

2 KBr + Rb2Te = K2Te + 2 RbBr
Formation energies (kJ/mol): KBr -387; Rb2Te -340; K2Te -343; RbBr -389.
ΔE = 1×(-343) + 2×(-389) − 2×(-387) − 1×(-340) = -7 ± 20 kJ/mol

MgBr2 + BaF2 = MgF2 + BaBr2
Formation energies (kJ/mol): MgBr2 -512.0; BaF2 -1213.9; MgF2 -1127.3; BaBr2 -747.5.
ΔE = 1×(-1127.3) + 1×(-747.5) − 1×(-512.0) − 1×(-1213.9) ≈ -149 ± 4 kJ/mol

2 Cs2O + ZrF4 = 4 CsF + ZrO2
Formation energies (kJ/mol): Cs2O -339.2; ZrF4 -1918.8; CsF -555.3; ZrO2 -1099.8.
ΔE = 4×(-555.3) + 1×(-1099.8) − 2×(-339.2) − 1×(-1918.8) ≈ -724 ± 18 kJ/mol

6 AgBr + La2S3 = 3 Ag2S + 2 LaBr3
Formation energies (kJ/mol): AgBr -93.93; La2S3 -1201.42; Ag2S -29.77; LaBr3 -884.98.
ΔE = 3×(-29.77) + 2×(-884.98) − 6×(-93.93) − 1×(-1201.42) ≈ -94 ± 40 kJ/mol

---

3 MgO + 2 LaBr3 = 3 MgBr2 + La2O3
Formation energies (kJ/mol): MgO -603.7; LaBr3 -885.0; MgBr2 -512.0; La2O3 -1791.9.
ΔE = 3×(-512.0) + 1×(-1791.9) − 3×(-603.7) − 2×(-885.0) ≈ 253 ± 20 kJ/mol

3 KF + ScCl3 = 3 KCl + ScF3
Formation energies (kJ/mol): KF -568.1; ScCl3 -951.0; KCl -436.9; ScF3 -1652.7.
ΔE = 3×(-436.9) + 1×(-1652.7) − 3×(-568.1) − 1×(-951.0) ≈ -308 ± 7 kJ/mol

MgO + CdS = MgS + CdO
Formation energies (kJ/mol): MgO -604; CdS -155; MgS -337; CdO -257.
ΔE = 1×(-337) + 1×(-257) − 1×(-604) − 1×(-155) = 165 ± 9 kJ/mol